Crystal structures (computed, machine-learned potential, ±5 kJ/mol per atom)

### Na2MnP2
Space group R-3m (No. 166), 15 atoms in the conventional cell
Cell: a = 3.559 Å, c = 29.702 Å
Na ×6 at 0.3333 0.6667 0.5584
Mn ×3 at 0.6667 0.3333 0.3333
P ×6 at 0.3333 0.6667 0.3756
Volume 108.6 Å³ per formula unit, formation energy -115 kJ/mol

---

### PmGe3
Space group P6_3/mmc (No. 194), 8 atoms in the conventional cell
Cell: a = 6.091 Å, c = 5.040 Å
Pm ×2 at 0.3333 0.6667 0.7500
Ge ×6 at 0.1468 0.2935 0.2500
Volume 81.0 Å³ per formula unit, formation energy -174 kJ/mol